Relaxed crystal structures (calculated, ±0.03 eV per atom)

### Cs2Se
Space group P-3m1 (No. 164), 3 atoms in the conventional cell
Cell: a = 5.437 Å, c = 5.446 Å
Cs ×2 at 0.6667 0.3333 0.2200; neighbours 3 Se at 3.49 Å
Se ×1 at 0.0000 0.0000 0.5000; neighbours 6 Cs at 3.49 Å
Volume 139.4 Å³ per formula unit, formation energy -3.50 eV per formula unit

---

### Cs2Se
Space group Fm-3m (No. 225), 12 atoms in the conventional cell
Cell: a = 8.310 Å
Cs ×8 at 0.2500 0.7500 0.2500; neighbours 4 Se at 3.60 Å
Se ×4 at 0.0000 0.0000 0.0000; neighbours 8 Cs at 3.60 Å
Volume 143.5 Å³ per formula unit, formation energy -3.86 eV per formula unit

---

### Cs2Si2Se5
Space group C2/c (No. 15), 72 atoms in the conventional cell
Cell: a = 16.030 Å, b = 16.182 Å, c = 9.652 Å, β = 107.43 °
Cs ×8 at 0.3477 0.3636 0.1204; neighbours 9 Se at 3.53–4.27 Å
Cs ×8 at 0.1348 0.4290 0.6409; neighbours 9 Se at 3.50–4.07 Å
Si ×8 at 0.0635 0.2949 0.1218; neighbours 4 Se at 2.18–2.30 Å
Si ×8 at 0.8946 0.8685 0.6010; neighbours 4 Se at 2.17–2.31 Å
Se ×8 at 0.2949 0.4417 0.4476; neighbours 1 Si at 2.17 Å, 4 Cs at 3.55–3.90 Å
Se ×8 at 0.1146 0.3696 0.9777; neighbours 1 Si at 2.18 Å, 5 Cs at 3.50–3.98 Å
Se ×8 at 0.8286 0.7847 0.7306; neighbours 2 Si at 2.28–2.31 Å, 3 Cs at 3.77–4.27 Å
Se ×8 at 0.9564 0.7835 0.4685; neighbours 2 Si at 2.29 Å, 3 Cs at 3.53–3.76 Å
Se ×4 at 0.0000 0.9513 0.7500; neighbours 2 Si at 2.29 Å, 2 Cs at 3.83 Å
Se ×4 at 0.0000 0.3815 0.2500; neighbours 2 Si at 2.30 Å, 4 Cs at 3.82–4.07 Å
Volume 298.6 Å³ per formula unit, formation energy -9.09 eV per formula unit

---

### Cs2SiSe4
Space group C2/m (No. 12), 28 atoms in the conventional cell
Cell: a = 15.056 Å, b = 7.517 Å, c = 9.968 Å, β = 121.94 °
Cs ×4 at 0.0887 0.5000 0.3534; neighbours 9 Se at 3.58–3.85 Å
Cs ×4 at 0.6591 0.5000 0.7818; neighbours 9 Se at 3.65–3.81 Å
Si ×4 at 0.8431 0.0000 0.8002; neighbours 4 Se at 2.19–2.32 Å
Se ×4 at 0.3143 0.0000 0.2322; neighbours 1 Si at 2.22 Å, 5 Cs at 3.58–3.81 Å
Se ×8 at 0.9118 0.2454 0.9656; neighbours 1 Si at 2.32 Å, 1 Se at 2.37 Å, 4 Cs at 3.70–3.85 Å
Se ×4 at 0.8740 0.0000 0.6084; neighbours 1 Si at 2.19 Å, 5 Cs at 3.65–3.79 Å
Volume 239.3 Å³ per formula unit, formation energy -7.37 eV per formula unit

---

### CsZnSmSe3
Space group Cmcm (No. 63), 24 atoms in the conventional cell
Cell: a = 4.187 Å, b = 15.691 Å, c = 11.060 Å
Cs ×4 at 0.5000 0.2588 0.2500; neighbours 8 Se at 3.59–3.93 Å
Sm ×4 at 0.0000 0.5000 0.0000; neighbours 6 Se at 2.90 Å
Zn ×4 at 0.0000 0.0400 0.2500; neighbours 4 Se at 2.44–2.57 Å
Se ×4 at 0.5000 0.0550 0.7500; neighbours 2 Zn at 2.57 Å, 2 Sm at 2.90 Å, 2 Cs at 3.59 Å
Se ×8 at 0.5000 0.3795 0.5616; neighbours 1 Zn at 2.44 Å, 2 Sm at 2.90 Å, 3 Cs at 3.67–3.93 Å
Volume 181.6 Å³ per formula unit, formation energy -9.95 eV per formula unit

---

### CsSnSe3
Space group P-1 (No. 2), 10 atoms in the conventional cell
Cell: a = 7.099 Å, b = 7.279 Å, c = 7.940 Å, α = 97.51 °, β = 115.17 °, γ = 108.32 °
Cs ×2 at 0.2317 0.1979 0.8570; neighbours 10 Se at 3.61–4.67 Å
Sn ×2 at 0.2218 0.5111 0.4265; neighbours 5 Se at 2.52–2.77 Å
Se ×2 at 0.6679 0.7859 0.5706; neighbours 2 Sn at 2.52–2.77 Å, 3 Cs at 3.62–4.27 Å
Se ×2 at 0.1859 0.6228 0.1227; neighbours 1 Se at 2.39 Å, 1 Sn at 2.58 Å, 3 Cs at 3.65–3.85 Å
Se ×2 at 0.2292 0.7034 0.7211; neighbours 2 Sn at 2.54–2.69 Å, 4 Cs at 3.61–4.67 Å
Volume 167.7 Å³ per formula unit, formation energy -4.08 eV per formula unit

---

Relaxed crystal structures (±3 kJ/mol per atom)

Cs2ZnSn3Se8
Space group P2_12_12_1 (No. 19), 56 atoms in the conventional cell
Cell: a = 7.789 Å, b = 12.473 Å, c = 18.264 Å
Cs ×4 at 0.2485 0.6235 0.5522; neighbours 9 Se at 3.62–4.00 Å
Cs ×4 at 0.7264 0.8167 0.8436; neighbours 11 Se at 3.61–4.56 Å
Zn ×4 at 0.4860 0.5010 0.8462; neighbours 4 Se at 2.46–2.48 Å
Sn ×4 at 0.2603 0.0556 0.8197; neighbours 4 Se at 2.46–2.57 Å
Sn ×4 at 0.2270 0.9280 0.9851; neighbours 4 Se at 2.47–2.55 Å
Sn ×4 at 0.0020 0.9869 0.6512; neighbours 4 Se at 2.48–2.58 Å
Se ×4 at 0.0100 0.6219 0.9553; neighbours 2 Sn at 2.54–2.58 Å, 3 Cs at 3.87–4.11 Å
Se ×4 at 0.4596 0.6243 0.9520; neighbours 1 Sn at 2.47 Å, 1 Zn at 2.48 Å, 3 Cs at 3.74–4.22 Å
Se ×4 at 0.2679 0.8776 0.6559; neighbours 1 Zn at 2.46 Å, 1 Sn at 2.48 Å, 1 Cs at 3.70 Å
Se ×4 at 0.2473 0.6329 0.3511; neighbours 1 Zn at 2.47 Å, 1 Sn at 2.48 Å, 2 Cs at 3.61–3.68 Å
Se ×4 at 0.0128 0.6198 0.7411; neighbours 2 Sn at 2.53–2.57 Å, 3 Cs at 3.81–4.56 Å
Se ×4 at 0.4650 0.6132 0.7345; neighbours 1 Sn at 2.46 Å, 1 Zn at 2.48 Å, 3 Cs at 3.73–4.23 Å
Se ×4 at 0.2411 0.1264 0.9516; neighbours 2 Sn at 2.55–2.57 Å, 3 Cs at 3.62–3.98 Å
Se ×4 at 0.2364 0.8572 0.8539; neighbours 2 Sn at 2.55 Å, 2 Cs at 3.85–4.01 Å
Volume 443.6 Å³ per formula unit, formation energy -1109 kJ/mol

CsTaSe3
Space group Pnma (No. 62), 20 atoms in the conventional cell
Cell: a = 6.107 Å, b = 7.470 Å, c = 12.984 Å
Cs ×4 at 0.7464 0.7500 0.9109; neighbours 12 Se at 3.72–3.98 Å
Ta ×4 at 0.4726 0.2500 0.7753; neighbours 6 Se at 2.42–2.82 Å
Se ×8 at 0.2406 0.4911 0.8346; neighbours 2 Ta at 2.42–2.82 Å, 4 Cs at 3.72–3.78 Å
Se ×4 at 0.2258 0.7500 0.0949; neighbours 2 Ta at 2.50–2.64 Å, 4 Cs at 3.74–3.98 Å
Volume 148.1 Å³ per formula unit, formation energy -553 kJ/mol

Cs4TeSe15
Space group Pbcm (No. 57), 80 atoms in the conventional cell
Cell: a = 9.907 Å, b = 13.999 Å, c = 19.073 Å
Cs ×4 at 0.4682 0.3850 0.7500; neighbours 10 Se at 3.55–4.15 Å
Cs ×4 at 0.1593 0.6086 0.7500; neighbours 11 Se at 3.58–4.71 Å
Cs ×4 at 0.3766 0.2500 0.0000; neighbours 14 Se at 3.53–4.54 Å
Cs ×4 at 0.9049 0.2500 0.0000; neighbours 16 Se at 3.62–4.71 Å
Te ×4 at 0.9617 0.3775 0.7500; neighbours 4 Se at 2.67–2.94 Å
Se ×8 at 0.7896 0.4270 0.8512; neighbours 1 Se at 2.36 Å, 1 Te at 2.67 Å, 2 Cs at 3.77–3.94 Å
Se ×8 at 0.8188 0.5942 0.8472; neighbours 2 Se at 2.36 Å, 3 Cs at 3.85–4.55 Å
Se ×4 at 0.6856 0.6381 0.7500; neighbours 2 Se at 2.36 Å, 3 Cs at 3.78–4.71 Å
Se ×8 at 0.1643 0.3337 0.8583; neighbours 1 Se at 2.35 Å, 1 Te at 2.94 Å, 4 Cs at 3.62–4.37 Å
Se ×8 at 0.1044 0.4628 0.9308; neighbours 2 Se at 2.35–2.37 Å, 4 Cs at 3.81–4.23 Å
Se ×8 at 0.3144 0.5120 0.9778; neighbours 2 Se at 2.34–2.37 Å, 3 Cs at 3.74–4.54 Å
Se ×8 at 0.4341 0.5765 0.8829; neighbours 2 Se at 2.34 Å, 4 Cs at 3.70–4.71 Å
Se ×8 at 0.3653 0.7355 0.8726; neighbours 1 Se at 2.34 Å, 4 Cs at 3.53–3.62 Å
Volume 661.3 Å³ per formula unit, formation energy -1029 kJ/mol

CsTi5Se8
Space group C2/m (No. 12), 28 atoms in the conventional cell
Cell: a = 18.890 Å, b = 3.608 Å, c = 9.181 Å, β = 104.22 °
Cs ×2 at 0.0000 0.5000 0.0000; neighbours 10 Se at 3.56–3.58 Å
Ti ×2 at 0.0000 0.0000 0.5000; neighbours 6 Se at 2.58 Å
Ti ×4 at 0.1576 0.5000 0.5018; neighbours 6 Se at 2.51–2.69 Å
Ti ×4 at 0.2070 0.5000 0.8452; neighbours 6 Se at 2.51–2.65 Å
Se ×4 at 0.4268 0.0000 0.3248; neighbours 4 Ti at 2.51–2.62 Å, 1 Cs at 3.58 Å
Se ×4 at 0.4105 0.5000 0.6723; neighbours 3 Ti at 2.54–2.58 Å, 2 Cs at 3.56 Å
Se ×4 at 0.3366 0.5000 0.0005; neighbours 3 Ti at 2.51–2.55 Å, 2 Cs at 3.58 Å
Se ×4 at 0.2563 0.5000 0.3343; neighbours 5 Ti at 2.64–2.69 Å
Volume 303.3 Å³ per formula unit, formation energy -1886 kJ/mol